## Crystal structures (calculated, from a machine-learned potential, ±0.7 kcal/mol per atom)

YO2
Space group I4/mmm (No. 139), 6 atoms in the conventional cell
Cell: a = 4.069 Å, c = 4.604 Å
Y ×2 at 0.5000 0.5000 0.5000; neighbours 8 O at 2.34 Å
O ×4 at 0.0000 0.5000 0.2500; neighbours 4 Y at 2.34 Å
Volume 38.1 Å³ per formula unit, formation energy -214 kcal/mol
Same arrangement of atoms: YbO2, EuO2

---

Y2O3
Space group P1 (No. 1), 100 atoms in the conventional cell
Cell: a = 11.339 Å, b = 11.361 Å, c = 11.449 Å, α = 84.97 °, β = 80.75 °, γ = 84.59 °
Y: neighbours 5 to 8 O at 2.13–3.19 Å
O: neighbours 3 to 6 Y at 2.13–3.19 Å
Volume 72.3 Å³ per formula unit, formation energy -440 kcal/mol

## Crystal structures (±3 kJ/mol per atom)

### Y6Zr22O53
Space group Pm (No. 6), 81 atoms in the conventional cell
Cell: a = 3.678 Å, b = 3.606 Å, c = 73.767 Å, β = 91.42 °
Y: neighbours 6 to 8 O at 2.08–2.49 Å
Zr: neighbours 5 to 8 O at 1.96–2.42 Å
O: neighbours 1 to 4 Zr at 1.96–2.42 Å, 0 to 2 Y at 2.08–2.49 Å
Volume 978.1 Å³ per formula unit, formation energy -29349 kJ/mol

---

### Y4Zr3O12
Space group P-1 (No. 2), 19 atoms in the conventional cell
Cell: a = 6.292 Å, b = 6.346 Å, c = 6.518 Å, α = 99.87 °, β = 98.47 °, γ = 99.64 °
Y ×2; neighbours 7 O at 2.21–2.52 Å
Y ×2; neighbours 7 O at 2.21–2.43 Å
Zr ×1; neighbours 6 O at 2.06–2.16 Å
Zr ×2; neighbours 6 O at 2.05–2.19 Å
O ×2; neighbours 1 Zr at 2.05 Å, 3 Y at 2.28–2.37 Å
O ×2; neighbours 2 Zr at 2.09–2.19 Å, 2 Y at 2.21–2.39 Å
O ×2; neighbours 1 Zr at 2.15 Å, 3 Y at 2.21–2.28 Å
O ×2; neighbours 2 Zr at 2.09 Å, 1 Y at 2.30 Å
O ×2; neighbours 2 Zr at 2.12–2.16 Å, 2 Y at 2.34–2.52 Å
O ×2; neighbours 1 Zr at 2.06 Å, 3 Y at 2.25–2.43 Å
Volume 248.6 Å³ per formula unit, formation energy -7211 kJ/mol

---

### Y2Zr24O51
Space group Pmm2 (No. 25), 77 atoms in the conventional cell
Cell: a = 3.586 Å, b = 3.596 Å, c = 67.209 Å
Y: neighbours 6 O at 2.07–2.39 Å
Zr: neighbours 8 O at 2.08–2.36 Å
O: neighbours 0 to 4 Y at 2.07–2.39 Å, 0 to 4 Zr at 2.08–2.36 Å
Volume 866.8 Å³ per formula unit, formation energy -28016 kJ/mol

---

### YZr5O12
Space group P1 (No. 1), 18 atoms in the conventional cell
Cell: a = 5.190 Å, b = 6.261 Å, c = 7.257 Å, α = 71.87 °, β = 87.75 °, γ = 68.94 °
Y ×1; neighbours 8 O at 2.19–2.50 Å
Zr ×1; neighbours 7 O at 2.07–2.31 Å
Zr ×1; neighbours 7 O at 2.08–2.28 Å
Zr ×1; neighbours 7 O at 2.01–2.26 Å
Zr ×1; neighbours 8 O at 2.04–2.71 Å
Zr ×1; neighbours 8 O at 1.99–2.92 Å
O ×1; neighbours 3 Zr at 2.10–2.14 Å
O ×1; neighbours 4 Zr at 2.07–2.92 Å
O ×1; neighbours 2 Zr at 2.01–2.04 Å, 1 Y at 2.28 Å
O ×1; neighbours 3 Zr at 2.08–2.26 Å, 1 Y at 2.43 Å
O ×1; neighbours 2 Zr at 2.17–2.23 Å, 1 Y at 2.35 Å
O ×1; neighbours 3 Zr at 2.16–2.24 Å, 1 Y at 2.29 Å
O ×1; neighbours 3 Zr at 1.99–2.71 Å, 1 Y at 2.25 Å
O ×1; neighbours 3 Zr at 2.09–2.33 Å, 1 Y at 2.39 Å
O ×1; neighbours 3 Zr at 2.06–2.34 Å, 1 Y at 2.19 Å
O ×1; neighbours 3 Zr at 2.07–2.36 Å, 1 Y at 2.50 Å
O ×1; neighbours 4 Zr at 2.11–2.31 Å
O ×1; neighbours 4 Zr at 2.11–2.31 Å
Volume 208.4 Å³ per formula unit, formation energy -6317 kJ/mol

---

### Y4Zr3O12
Space group P-1 (No. 2), 38 atoms in the conventional cell
Cell: a = 6.338 Å, b = 6.411 Å, c = 12.706 Å, α = 99.26 °, β = 99.22 °, γ = 99.37 °
Y ×2; neighbours 7 O at 2.19–2.60 Å
Y ×2; neighbours 7 O at 2.22–2.55 Å
Y ×2; neighbours 7 O at 2.18–2.45 Å
Y ×2; neighbours 7 O at 2.20–2.56 Å
Zr ×2; neighbours 6 O at 2.07–2.14 Å
Zr ×2; neighbours 7 O at 2.06–2.48 Å
Zr ×2; neighbours 7 O at 2.06–2.89 Å
O ×2; neighbours 2 Zr at 2.07–2.48 Å, 2 Y at 2.23–2.25 Å
O ×2; neighbours 3 Zr at 2.08–2.89 Å, 1 Y at 2.29 Å
O ×2; neighbours 2 Zr at 2.09–2.16 Å, 2 Y at 2.33–2.60 Å
O ×2; neighbours 2 Zr at 2.11 Å, 2 Y at 2.27–2.56 Å
O ×2; neighbours 1 Zr at 2.06 Å, 3 Y at 2.26–2.38 Å
O ×2; neighbours 2 Zr at 2.09–2.19 Å, 2 Y at 2.22–2.36 Å
O ×2; neighbours 2 Zr at 2.10–2.14 Å, 2 Y at 2.33–2.55 Å
O ×2; neighbours 2 Zr at 2.16–2.21 Å, 2 Y at 2.20–2.37 Å
O ×2; neighbours 1 Zr at 2.16 Å, 3 Y at 2.19–2.29 Å
O ×2; neighbours 3 Y at 2.18–2.27 Å, 1 Zr at 2.18 Å
O ×2; neighbours 1 Zr at 2.08 Å, 3 Y at 2.24–2.45 Å
O ×2; neighbours 1 Zr at 2.06 Å, 3 Y at 2.28–2.39 Å
Volume 246.7 Å³ per formula unit, formation energy -7199 kJ/mol

---

### Y2Zr9O22
Space group P1 (No. 1), 66 atoms in the conventional cell
Cell: a = 3.648 Å, b = 6.365 Å, c = 32.483 Å, α = 95.38 °, β = 90.72 °, γ = 91.04 °
Y: neighbours 8 O at 2.21–2.47 Å
Zr: neighbours 8 O at 2.04–2.68 Å
O: neighbours 2 to 4 Zr at 2.04–2.68 Å, 0 to 2 Y at 2.21–2.47 Å
Volume 375.4 Å³ per formula unit, formation energy -11526 kJ/mol

---

### Y6Zr22O53
Space group P1 (No. 1), 81 atoms in the conventional cell
Cell: a = 3.614 Å, b = 3.615 Å, c = 83.373 Å, α = 89.14 °, β = 89.99 °, γ = 60.01 °
Y: neighbours 8 O at 2.16–2.70 Å
Zr: neighbours 5 to 8 O at 2.01–2.54 Å
O: neighbours 0 to 4 Zr at 2.01–2.54 Å, 0 to 4 Y at 2.16–2.70 Å, 0 to 1 O at 1.48 Å
Volume 943.1 Å³ per formula unit, formation energy -27646 kJ/mol

---

### YbO2
Space group I4/mmm (No. 139), 6 atoms in the conventional cell
Cell: a = 3.992 Å, c = 4.570 Å
Yb ×2; neighbours 8 O at 2.30 Å
O ×4; neighbours 4 Yb at 2.30 Å
Volume 36.4 Å³ per formula unit, formation energy -818 kJ/mol